## Relaxed crystal structures (computed, machine-learned potential, ±1.2 kcal/mol per atom)

Pr2Ho
Space group P-6m2 (No. 187), 12 atoms in the conventional cell
Cell: a = 3.574 Å, c = 34.927 Å
Pr ×2 at 0.3333 0.6667 0.6675
Pr ×2 at 0.0000 0.0000 0.9175
Pr ×2 at 0.0000 0.0000 0.5820
Pr ×2 at 0.0000 0.0000 0.2470
Ho ×2 at 0.6667 0.3333 0.8350
Ho ×1 at 0.6667 0.3333 0.5000
Ho ×1 at 0.3333 0.6667 0.0000
Volume 96.6 Å³ per formula unit, formation energy 0 kcal/mol

PrHo
Space group P-6m2 (No. 187), 2 atoms in the conventional cell
Cell: a = 3.576 Å, c = 5.789 Å
Pr ×1 at 0.3333 0.6667 0.0000
Ho ×1 at 0.6667 0.3333 0.5000
Volume 64.1 Å³ per formula unit, formation energy 1 kcal/mol
Same arrangement of atoms: TiAl, CeY, PmY, RuPd

Pr3Ho
Space group P6_3/mmc (No. 194), 8 atoms in the conventional cell
Cell: a = 7.252 Å, c = 5.822 Å
Pr ×6 at 0.3370 0.1685 0.7500
Ho ×2 at 0.6667 0.3333 0.2500
Volume 132.6 Å³ per formula unit, formation energy 2 kcal/mol
Same arrangement of atoms: Pd3Sb, Sm3Lu, Tc3Re, Tc3Pt

Pr4Ho11S22
Space group C2/m (No. 12), 74 atoms in the conventional cell
Cell: a = 38.881 Å, b = 3.938 Å, c = 11.270 Å, β = 91.96 °
Pr ×4 at 0.1047 0.0000 0.5106
Pr ×4 at 0.3677 0.0000 0.8497
Ho ×4 at 0.2982 0.5000 0.5574
Ho ×4 at 0.4616 0.0000 0.7723
Ho ×4 at 0.1586 0.5000 0.8011
Ho ×4 at 0.2647 0.0000 0.8518
Ho ×4 at 0.0701 0.0000 0.8579
Ho ×2 at 0.5000 0.5000 0.5000
S ×4 at 0.0880 0.0000 0.2533
S ×4 at 0.1880 0.0000 0.1915
S ×4 at 0.2792 0.0000 0.0916
S ×4 at 0.4423 0.0000 0.9931
S ×4 at 0.1356 0.0000 0.9534
S ×4 at 0.0933 0.5000 0.7091
S ×4 at 0.4530 0.0000 0.5312
S ×4 at 0.3510 0.0000 0.5928
S ×4 at 0.1685 0.0000 0.6506
S ×4 at 0.0076 0.0000 0.7415
S ×4 at 0.2553 0.0000 0.6190
Volume 862.3 Å³ per formula unit, formation energy -2067 kcal/mol